Crystal structure (calculated, from a machine-learned potential, ±3 kJ/mol per atom)

CaCdMn9O10
Space group P1 (No. 1), 21 atoms in the conventional cell
Cell: a = 5.441 Å, b = 5.491 Å, c = 8.411 Å, α = 95.72 °, β = 91.11 °, γ = 99.06 °
Ca ×1 at 0.2465 0.7292 0.5255; neighbours 5 O at 2.26–2.33 Å
Mn ×1 at 0.3433 0.2726 0.6990; neighbours 6 O at 2.13–2.26 Å
Mn ×1 at 0.9808 0.0832 0.9711; neighbours 6 O at 2.15–2.31 Å
Mn ×1 at 0.5361 0.3641 0.0564; neighbours 5 O at 2.16–2.28 Å
Mn ×1 at 0.1489 0.1616 0.3311; neighbours 5 O at 2.17–2.25 Å
Mn ×1 at 0.4342 0.8188 0.8850; neighbours 6 O at 2.19–2.33 Å
Mn ×1 at 0.8858 0.5445 0.7968; neighbours 6 O at 2.15–2.37 Å
Mn ×1 at 0.7110 0.4451 0.4271; neighbours 5 O at 2.15–2.25 Å
Mn ×1 at 0.7937 0.0025 0.6125; neighbours 6 O at 2.18–2.28 Å
Mn ×1 at 0.6179 0.9046 0.2376; neighbours 5 O at 2.12–2.35 Å
Cd ×1 at 0.1320 0.6089 0.1713; neighbours 5 O at 2.36–2.62 Å
O ×1 at 0.7499 0.7230 0.0170; neighbours 5 Mn at 2.18–2.24 Å, 1 Cd at 2.62 Å
O ×1 at 0.5826 0.6312 0.6541; neighbours 5 Mn at 2.16–2.33 Å, 1 Ca at 2.27 Å
O ×1 at 0.1137 0.9122 0.7531; neighbours 5 Mn at 2.17–2.26 Å, 1 Ca at 2.26 Å
O ×1 at 0.9039 0.8188 0.3871; neighbours 4 Mn at 2.12–2.23 Å, 1 Ca at 2.32 Å, 1 Cd at 2.51 Å
O ×1 at 0.6613 0.1771 0.8353; neighbours 6 Mn at 2.21–2.24 Å
O ×1 at 0.8258 0.2555 0.2003; neighbours 5 Mn at 2.13–2.30 Å, 1 Cd at 2.39 Å
O ×1 at 0.3037 0.0247 0.1056; neighbours 5 Mn at 2.15–2.26 Å, 1 Cd at 2.45 Å
O ×1 at 0.2104 0.4502 0.9093; neighbours 5 Mn at 2.13–2.31 Å, 1 Cd at 2.36 Å
O ×1 at 0.0187 0.3478 0.5573; neighbours 5 Mn at 2.15–2.37 Å, 1 Ca at 2.30 Å
O ×1 at 0.4728 0.1053 0.4689; neighbours 5 Mn at 2.16–2.35 Å, 1 Ca at 2.33 Å
Volume 246.8 Å³ per formula unit, formation energy −3923 kJ/mol

Crystal structures (±1.2 kcal/mol per atom)

### DyCo3
Space group R-3m (No. 166), 36 atoms in the conventional cell
Cell: a = 4.985 Å, c = 24.253 Å
Dy ×6 at 0.0000 0.0000 0.1403
Dy ×3 at 0.6667 0.3333 0.3333
Co ×18 at 0.5005 0.4995 0.0814
Co ×6 at 0.3333 0.6667 0.0004
Co ×3 at 0.3333 0.6667 0.1667
Volume 58.0 Å³ per formula unit, formation energy -16 kcal/mol

### W2ReO8
Space group P2/c (No. 13), 22 atoms in the conventional cell
Cell: a = 4.887 Å, b = 5.764 Å, c = 10.379 Å, β = 117.20 °
Re ×2 at 0.0000 0.6601 0.2500
W ×4 at 0.7492 0.8221 0.5128
O ×4 at 0.5484 0.6574 0.1316
O ×4 at 0.0264 0.1057 0.6084
O ×4 at 0.9993 0.4048 0.1212
O ×4 at 0.5491 0.1092 0.1136
Volume 130.0 Å³ per formula unit, formation energy -484 kcal/mol

### SrLu2O4
Space group Fd-3m (No. 227), 56 atoms in the conventional cell, origin choice 2
Cell: a = 9.595 Å
Sr ×8 at 0.3750 0.8750 0.3750
Lu ×16 at 0.7500 0.7500 0.5000
O ×32 at 0.2676 0.9824 0.9824
Volume 110.4 Å³ per formula unit, formation energy -597 kcal/mol

### Na3ZrSnSi2PO12
Space group P1 (No. 1), 80 atoms in the conventional cell
Cell: a = 8.975 Å, b = 8.989 Å, c = 12.733 Å, α = 90.07 °, β = 90.48 °, γ = 90.02 °
Na: neighbours 6 to 8 O at 2.29–3.04 Å
Zr: neighbours 6 O at 1.95–2.24 Å
Si: neighbours 4 O at 1.61–1.64 Å
Sn: neighbours 6 O at 1.95–2.15 Å
P: neighbours 4 O at 1.52–1.55 Å
O: neighbours 0 to 1 Si at 1.61–1.64 Å, 0 to 1 Sn at 1.95–2.15 Å, 0 to 3 Na at 2.29–3.04 Å, 0 to 1 Zr at 1.95–2.24 Å, 0 to 1 P at 1.52–1.55 Å
Volume 256.8 Å³ per formula unit, formation energy -1290 kcal/mol